# Mixtures of solids and their lowest-energy products at 0 K (calculated)

DyBr3 + PBr3: no products of lower energy found
3 PaBr5 + 5 La ⟶ 3 Pa + 5 LaBr3   -416 ± 10 kcal/mol
LiBr + ScBr3: no products of lower energy found
FeBr2 + 2 Cs ⟶ Fe + 2 CsBr   -135 ± 2 kcal/mol
2 Rb2O + Pu ⟶ 4 Rb + PuO2   -95 ± 3 kcal/mol
BaBr2 + Ru: no products of lower energy found
3 ZrF4 + 4 Sm ⟶ 3 Zr + 4 SmF3   -243 ± 9 kcal/mol
Gd2Se3 + 2 Pm ⟶ Gd + GdSe + 2 PmSe   -47 ± 6 kcal/mol

---

PbSe + CaSe: no products of lower energy found
AlI3 + LaI3: no products of lower energy found
SnI4 + 2 Ca = Sn + 2 CaI2   -870 ± 13 kJ/mol
DyF3 + Hg: no products of lower energy found

---

Tl2S + 3 PbS2 ⟶ 2 S + 3 PbS + 2 TlS   -0.41 ± 0.4 eV
NiF2 + Sr ⟶ Ni + SrF2   -5.93 ± 0.08 eV
BeS + CuS: no products of lower energy found
DyF3 + CrF3: no products of lower energy found
MoF6 + KF: no products of lower energy found
PtF4 + 2 Be ⟶ Pt + 2 BeF2   -15.19 ± 0.14 eV

---

EuS + 2 PuS2 → EuS2 + Pu2S3   -0.25 ± 0.18 eV
2 PtI2 + 2 PI3 → 3 I2 + PtI4 + PtP2   -1.66 ± 0.3 eV
Li2S + HfS2: no products of lower energy found
PbF2 + TaF5 → PbTaF7   -0.75 ± 0.07 eV
TiSe2 + PbSe: no products of lower energy found
3 GeF4 + 4 Nd → 3 Ge + 4 NdF3   -32.01 ± 0.4 eV
2 Nd2Te3 + WTe2 → W + 4 NdTe2   -0.22 ± 0.5 eV
2 SrO + CeO2 → Sr2CeO4   -0.19 ± 0.12 eV

---

CeI3 + BI3: no products of lower energy found
19 Sb2Te3 + 30 Ce -> 38 Sb + 3 Ce10Te19   -12355 ± 150 kJ/mol
Ce2Te3 + Be: no products of lower energy found
2 GeSe + Mo -> 2 Ge + MoSe2   -127 ± 18 kJ/mol
PdS2 + Ag2S: no products of lower energy found
CeCl3 + PaCl5: no products of lower energy found
Li2Se + Eu -> 2 Li + EuSe   -36 ± 15 kJ/mol
2 GaF3 + 3 Ca -> 2 Ga + 3 CaF2   -1428 ± 20 kJ/mol

---

Dy2Se3 + CdSe: no products of lower energy found

SnTe + Zn ⟶ Sn + ZnTe
Formation energies (kcal/mol): SnTe -14; Zn 0; Sn 0; ZnTe -28.
ΔE = 1×(0) + 1×(-28) − 1×(-14) − 1×(0) = -14 ± 3 kcal/mol

IrBr3 + Ga ⟶ Ir + GaBr3
Formation energies (kcal/mol): IrBr3 -34; Ga 0; Ir 0; GaBr3 -89.
ΔE = 1×(0) + 1×(-89) − 1×(-34) − 1×(0) = -55 ± 2 kcal/mol

DyI3 + HfI4: no products of lower energy found

3 SnS2 + 4 Tb ⟶ 3 Sn + 2 Tb2S3
Formation energies (kcal/mol): SnS2 -35.6; Tb 0.0; Sn 0.0; Tb2S3 -276.3.
ΔE = 3×(0.0) + 2×(-276.3) − 3×(-35.6) − 4×(0.0) ≈ -446 ± 10 kcal/mol

5 RuSe2 + 6 Np ⟶ 5 Ru + 2 Np3Se5
Formation energies (kcal/mol): RuSe2 -38.8; Np 0.0; Ru 0.0; Np3Se5 -322.1.
ΔE = 5×(0.0) + 2×(-322.1) − 5×(-38.8) − 6×(0.0) ≈ -450 ± 19 kcal/mol

2 KI + PtI4 ⟶ K2PtI6
Formation energies (kcal/mol): KI -78.57; PtI4 -14.60; K2PtI6 -177.30.
ΔE = 1×(-177.30) − 2×(-78.57) − 1×(-14.60) ≈ -6 ± 1.5 kcal/mol

12 GeF2 + 4 Mo ⟶ 3 Ge3F8 + Mo3Ge + MoGe2
Formation energies (kcal/mol): GeF2 -149.7; Mo 0.0; Ge3F8 -605.4; Mo3Ge -17.0; MoGe2 -14.3.
ΔE = 3×(-605.4) + 1×(-17.0) + 1×(-14.3) − 12×(-149.7) − 4×(0.0) ≈ -51 ± 18 kcal/mol

2 P2Se5 + 5 Pu ⟶ 4 P + 5 PuSe2
Formation energies (kcal/mol): P2Se5 -6.2; Pu 0.0; P 0.0; PuSe2 -116.7.
ΔE = 4×(0.0) + 5×(-116.7) − 2×(-6.2) − 5×(0.0) ≈ -571 ± 17 kcal/mol

Al2Te3 + 3 Cd ⟶ 2 Al + 3 CdTe
Formation energies (kcal/mol): Al2Te3 -65.2; Cd 0.0; Al 0.0; CdTe -24.5.
ΔE = 2×(0.0) + 3×(-24.5) − 1×(-65.2) − 3×(0.0) ≈ -8 ± 7 kcal/mol